Crystal structure (calculated, from a machine-learned potential, ±3 kJ/mol per atom)

Mg14SnVO16
Space group Pm (No. 6), 32 atoms in the conventional cell
Cell: a = 4.328 Å, b = 8.497 Å, c = 8.503 Å, β = 90.33 °
Mg ×1 at 0.0024 0.5000 0.9980; neighbours 6 O at 1.96–2.18 Å
Mg ×1 at 0.0022 0.0000 0.5002; neighbours 6 O at 1.96–2.18 Å
Mg ×2 at 0.5055 0.2504 0.9996; neighbours 6 O at 2.12–2.16 Å
Mg ×2 at 0.4952 0.2429 0.5011; neighbours 6 O at 2.06–2.24 Å
Mg ×1 at 0.5045 0.0000 0.7499; neighbours 6 O at 2.12–2.16 Å
Mg ×1 at 0.4919 0.5000 0.7569; neighbours 6 O at 2.06–2.21 Å
Mg ×1 at 0.5063 0.0000 0.2509; neighbours 6 O at 2.12–2.16 Å
Mg ×1 at 0.4992 0.5000 0.2415; neighbours 6 O at 2.06–2.32 Å
Mg ×2 at 0.0033 0.2459 0.7535; neighbours 6 O at 2.09–2.17 Å
Mg ×2 at 0.0062 0.2464 0.2457; neighbours 6 O at 2.09–2.17 Å
V ×1 at 0.0053 0.0000 0.0000; neighbours 6 O at 2.14–2.16 Å
Sn ×1 at 0.9537 0.5000 0.4964; neighbours 6 O at 1.96–2.37 Å
O ×1 at 0.0045 0.0000 0.7489; neighbours 5 Mg at 2.09–2.16 Å, 1 V at 2.14 Å
O ×1 at 0.0018 0.5000 0.7659; neighbours 5 Mg at 1.97–2.21 Å, 1 Sn at 2.30 Å
O ×1 at 0.0061 0.0000 0.2515; neighbours 5 Mg at 2.09–2.16 Å, 1 V at 2.14 Å
O ×1 at 0.0206 0.5000 0.2281; neighbours 5 Mg at 1.96–2.26 Å, 1 Sn at 2.30 Å
O ×2 at 0.5048 0.2491 0.7507; neighbours 6 Mg at 2.12–2.17 Å
O ×2 at 0.5076 0.2506 0.2504; neighbours 6 Mg at 2.12–2.17 Å
O ×1 at 0.5052 0.0000 0.0007; neighbours 4 Mg at 2.13 Å, 2 V at 2.16 Å
O ×1 at 0.5071 0.5000 0.9987; neighbours 6 Mg at 2.06–2.18 Å
O ×1 at 0.5067 0.0000 0.5000; neighbours 6 Mg at 2.06–2.18 Å
O ×1 at 0.4062 0.5000 0.5096; neighbours 2 Sn at 1.96–2.37 Å, 4 Mg at 2.13–2.32 Å
O ×2 at 0.0054 0.2513 0.9995; neighbours 5 Mg at 2.09–2.16 Å, 1 V at 2.14 Å
O ×2 at 0.0118 0.2311 0.5009; neighbours 5 Mg at 1.96–2.24 Å, 1 Sn at 2.30 Å
Volume 312.7 Å³ per formula unit, formation energy −8732 kJ/mol